Mixtures of solids and their lowest-energy products at 0 K (computed, from a machine-learned potential)

GeSe2 + PdSe2: no products of lower energy found
CaS + Ho2S3 ⟶ CaHo2S4   0 ± 4 kcal/mol
Rb2Se + 2 Li ⟶ 2 Rb + Li2Se   -14 ± 4 kcal/mol
Ga2S3 + Tc: no products of lower energy found
IrBr3 + AcBr3: no products of lower energy found
H2S + Co2S3: no products of lower energy found
2 Rh2O3 + 3 Th ⟶ 4 Rh + 3 ThO2   -687 ± 6 kcal/mol
Nd2Se3 + Lu2Se3 ⟶ 2 NdLuSe3   -3 ± 7 kcal/mol